## Solid-state reactions, energies at 0 K (computed)

2 LiF + 3 MnF2 → Li2Mn3F8
Formation energies (eV): LiF -6.42; MnF2 -8.97; Li2Mn3F8 -39.44.
ΔE = 1×(-39.44) − 2×(-6.42) − 3×(-8.97) = 0.31 ± 0.09 eV

5 MnO2 + 6 BaO → Ba6Mn5O16
Formation energies (eV): MnO2 -5.496; BaO -5.729; Ba6Mn5O16 -70.380.
ΔE = 1×(-70.380) − 5×(-5.496) − 6×(-5.729) ≈ -8.53 ± 0.4 eV

K2Se + 3 CdSe → K2Cd3Se4
Formation energies (eV): K2Se -3.842; CdSe -1.506; K2Cd3Se4 -8.994.
ΔE = 1×(-8.994) − 1×(-3.842) − 3×(-1.506) ≈ -0.63 ± 0.3 eV